Crystal structures (calculated, ±5 kJ/mol per atom)

### SrSiGe
Space group P-6m2 (No. 187), 3 atoms in the conventional cell
Cell: a = 4.288 Å, c = 4.504 Å
Sr ×1 at 0.3333 0.6667 0.5000
Si ×1 at 0.0000 0.0000 0.0000
Ge ×1 at 0.6667 0.3333 0.0000
Volume 71.7 Å³ per formula unit, formation energy −100 kJ/mol

### Mg3Ni2Ge3O12
Space group C2/c (No. 15), 160 atoms in the conventional cell
Cell: a = 11.820 Å, b = 16.526 Å, c = 10.183 Å, β = 125.44 °
Mg ×8 at 0.1868 0.5604 0.8730
Mg ×8 at 0.0761 0.1901 0.6325
Mg ×4 at 0.0000 0.3725 0.7500
Mg ×4 at 0.0000 0.1219 0.2500
Ni ×4 at 0.7500 0.7500 0.5000
Ni ×4 at 0.0000 0.5000 0.5000
Ni ×4 at 0.7500 0.7500 0.0000
Ni ×4 at 0.0000 0.0000 0.0000
Ge ×8 at 0.2560 0.6254 0.2590
Ge ×8 at 0.0541 0.3159 0.1150
Ge ×8 at 0.6908 0.5616 0.8721
O ×8 at 0.0061 0.5865 0.8842
O ×8 at 0.8164 0.2954 0.6980
O ×8 at 0.3793 0.5160 0.0828
O ×8 at 0.7921 0.6807 0.6916
O ×8 at 0.8682 0.4531 0.5217
O ×8 at 0.7258 0.6508 0.3955
O ×8 at 0.0676 0.2909 0.9584
O ×8 at 0.0630 0.2374 0.4222
O ×8 at 0.9310 0.1028 0.4054
O ×8 at 0.6406 0.5611 0.6730
O ×8 at 0.1373 0.1601 0.8746
O ×8 at 0.1398 0.4504 0.7236
Volume 202.6 Å³ per formula unit, formation energy −3938 kJ/mol